# Crystal structure (computed, ±0.05 eV per atom)

### Ba2PdCu
Space group P4/mmm (No. 123), 4 atoms in the conventional cell
Cell: a = 5.438 Å, c = 3.893 Å
Ba ×2 at 0.5000 0.0000 0.0000
Cu ×1 at 0.5000 0.5000 0.5000
Pd ×1 at 0.0000 0.0000 0.5000
Volume 115.1 Å³ per formula unit, formation energy -0.98 eV per formula unit
Same arrangement of atoms: NaBa2Mg, LiSr2Hg, Ca2CdHg, Sr2AgHg

# Crystal structures (±0.05 eV/atom)

### YFeCo
Space group Imma (No. 74), 12 atoms in the conventional cell
Cell: a = 5.114 Å, b = 5.280 Å, c = 7.147 Å
Y ×4 at 0.5000 0.7500 0.3742
Fe ×4 at 0.7500 0.7500 0.7500
Co ×4 at 0.0000 0.0000 0.5000
Volume 48.3 Å³ per formula unit, formation energy -0.148 eV/atom

### KMg3
Space group Pmm2 (No. 25), 4 atoms in the conventional cell
Cell: a = 3.235 Å, b = 5.143 Å, c = 7.510 Å
K ×1 at 0.5000 0.0000 0.1348
Mg ×1 at 0.0000 0.0000 0.6547
Mg ×1 at 0.0000 0.5000 0.4248
Mg ×1 at 0.5000 0.5000 0.7857
Volume 124.9 Å³ per formula unit, formation energy 0.198 eV/atom

### Zn3Fe2N4
Space group C2/c (No. 15), 36 atoms in the conventional cell
Cell: a = 8.905 Å, b = 8.860 Å, c = 5.323 Å, β = 93.81 °
Zn ×8 at 0.1179 0.8358 0.0945
Zn ×4 at 0.0000 0.6422 0.7500
Fe ×8 at 0.7826 0.3879 0.6170
N ×8 at 0.0962 0.7913 0.4919
N ×8 at 0.8151 0.4116 0.9869
Volume 104.8 Å³ per formula unit, formation energy 0.186 eV/atom

### BeRu2As
Space group Fm-3m (No. 225), 16 atoms in the conventional cell
Cell: a = 5.778 Å
Be ×4 at 0.0000 0.5000 0.0000
As ×4 at 0.5000 0.0000 0.5000
Ru ×8 at 0.2500 0.2500 0.7500
Volume 48.2 Å³ per formula unit, formation energy -0.258 eV/atom
Same arrangement of atoms: MgSm2Ir, LiCa2Cd, Ba2PdAg, MgSc2Al

### CaFeP2O7
Space group P-1 (No. 2), 22 atoms in the conventional cell
Cell: a = 6.462 Å, b = 6.487 Å, c = 6.519 Å, α = 82.43 °, β = 87.56 °, γ = 67.24 °
Ca ×2 at 0.2933 0.7359 0.6191
Fe ×2 at 0.2762 0.1034 0.1458
P ×2 at 0.1783 0.6355 0.1254
P ×2 at 0.2385 0.2304 0.6406
O ×2 at 0.0734 0.7418 0.9136
O ×2 at 0.2501 0.7922 0.2292
O ×2 at 0.3501 0.3967 0.1259
O ×2 at 0.6365 0.6255 0.4431
O ×2 at 0.1737 0.1192 0.4760
O ×2 at 0.0174 0.4002 0.7318
O ×2 at 0.6404 0.9521 0.1814
Volume 124.9 Å³ per formula unit, formation energy -2.695 eV/atom

### VOF
Space group C2 (No. 5), 48 atoms in the conventional cell
Cell: a = 6.517 Å, b = 6.540 Å, c = 12.195 Å, β = 90.01 °
V ×4 at 0.9717 0.0057 0.8752
V ×4 at 0.9718 0.0121 0.3748
V ×2 at 0.5000 0.0349 0.0000
V ×2 at 0.5000 0.9760 0.5000
V ×4 at 0.4998 0.9766 0.7507
O ×4 at 0.4996 0.6903 0.7510
O ×2 at 0.5000 0.6917 0.5000
O ×4 at 0.3168 0.0068 0.1247
O ×4 at 0.3144 0.0007 0.6254
O ×2 at 0.5000 0.3229 0.0000
F ×2 at 0.5000 0.7149 0.0000
F ×4 at 0.2910 0.0070 0.8751
F ×4 at 0.2894 0.9854 0.3748
F ×4 at 0.5015 0.2969 0.2501
F ×2 at 0.5000 0.2969 0.5000
Volume 32.5 Å³ per formula unit, formation energy -2.824 eV/atom